## Bond lengths by coordination number (calculated)

| bond | neighbours | average length, median (Å) | average length, middle 80% (Å) | crystals | example |
| --- | --- | --- | --- | --- | --- |
| Lu(III)–Se | 6 | 2.79 | 2.77–2.80 | 12 | MgLu2Se4 |


| bond | neighbours | average length, median (Å) | average length, middle 80% (Å) | crystals | example |
| --- | --- | --- | --- | --- | --- |
| Co(I)–O | 2 | 1.76 | 1.75–1.80 | 7 | CsK2CoO2 |


bond       neighbours  average length, median (Å)  average length, middle 80% (Å)  crystals  example
Nb(III)–O  6           2.14                        2.13–2.16                       15        Ba2MgYNbO6